## Crystal structures (computed, from a machine-learned potential, ±0.05 eV/atom)

Al4B6O15
Space group R3 (No. 146), 75 atoms in the conventional cell
Cell: a = 11.393 Å, c = 6.460 Å
Al ×9 at 0.4099 0.3092 0.3934; neighbours 6 O at 1.83–1.92 Å
Al ×3 at 0.6667 0.3333 0.3357; neighbours 6 O at 1.84–1.93 Å
B ×9 at 0.2914 0.8099 0.9827; neighbours 3 O at 1.37–1.39 Å
B ×9 at 0.5312 0.3946 0.9935; neighbours 3 O at 1.35–1.39 Å
O ×9 at 0.2901 0.1586 0.2354; neighbours 1 B at 1.37 Å, 2 Al at 1.87–1.92 Å
O ×9 at 0.5313 0.1714 0.8614; neighbours 2 B at 1.39 Å
O ×9 at 0.0969 0.9419 0.1826; neighbours 1 B at 1.38 Å, 2 Al at 1.90–1.93 Å
O ×9 at 0.2959 0.5116 0.5286; neighbours 1 B at 1.37 Å, 2 Al at 1.84–1.88 Å
O ×9 at 0.4034 0.3507 0.9277; neighbours 1 B at 1.35 Å, 2 Al at 1.83–1.89 Å
Volume 242.1 Å³ per formula unit, formation energy -3.029 eV/atom

---

PdAg
Space group P-6m2 (No. 187), 2 atoms in the conventional cell
Cell: a = 2.784 Å, c = 4.615 Å
Ag ×1 at 0.6667 0.3333 0.0000; neighbours 6 Ag at 2.78 Å, 6 Pd at 2.81 Å
Pd ×1 at 0.3333 0.6667 0.5000; neighbours 6 Pd at 2.78 Å, 6 Ag at 2.81 Å
Volume 31.0 Å³ per formula unit, formation energy -0.050 eV/atom


## Crystal structure (±5 kJ/mol per atom)

Zr2Al4C5
Space group R-3m (No. 166), 33 atoms in the conventional cell
Cell: a = 3.334 Å, c = 40.886 Å
Zr ×6 at 0.6667 0.3333 0.4669; neighbours 6 C at 2.35 Å, 3 Al at 2.99 Å, 9 Zr at 3.32 Å
Al ×6 at 0.3333 0.6667 0.3558; neighbours 4 C at 1.95–2.16 Å, 6 Al at 2.66–2.96 Å
Al ×6 at 0.0000 0.0000 0.5891; neighbours 4 C at 1.92–2.13 Å, 3 Al at 2.96 Å, 3 Zr at 2.99 Å
C ×6 at 0.3333 0.6667 0.4334; neighbours 3 Al at 2.13 Å, 3 Zr at 2.36 Å
C ×6 at 0.0000 0.0000 0.6362; neighbours 5 Al at 1.92–2.16 Å
C ×3 at 0.0000 0.0000 0.5000; neighbours 6 Zr at 2.35 Å
Volume 131.2 Å³ per formula unit, formation energy -576 kJ/mol